# Rb3MgNbO8 polymorphs (calculated, from a machine-learned potential, ±8 kJ/mol)

1) C2, 229.7 Å³ per formula unit, relative energy 96.6 kJ/mol; a = 12.146 Å, b = 7.054 Å, c = 5.807 Å, β = 112.6 °
   Rb: 8 O at 2.68–3.75 Å
   Mg: 6 O at 2.04–2.12 Å
   Nb: 8 O at 1.97–2.21 Å
   O: 0 to 1 Mg at 2.04–2.12 Å, 1 Nb at 1.97–2.21 Å, 3 Rb at 2.68–3.75 Å, 0 to 1 O at 1.49 Å
2) P1, 228.0 Å³ per formula unit, relative energy 0.0 kJ/mol; a = 5.835 Å, b = 6.816 Å, c = 6.980 Å, α = 64.9 °, β = 67.4 °, γ = 89.5 °
   Rb: 8 O at 2.69–3.36 Å
   Mg: 5 O at 1.95–2.09 Å
   Nb: 7 O at 1.88–2.18 Å
   O: 0 to 1 O at 1.49–1.52 Å, 0 to 1 Mg at 1.95–2.09 Å, 0 to 1 Nb at 1.88–2.18 Å, 2 to 4 Rb at 2.69–3.36 Å


# Rb3NaMgMo2O8 polymorphs (±7 meV/atom)

1) P1, 255.2 Å³ per formula unit, relative energy 0 meV/atom; a = 5.843 Å, b = 5.880 Å, c = 8.672 Å, α = 76.6 °, β = 78.1 °, γ = 62.5 °
   Rb: 9 to 10 O at 2.74–3.76 Å
   Na: 6 O at 2.30–2.93 Å
   Mg: 4 O at 1.96–1.99 Å
   Mo: 4 to 5 O at 1.77–2.22 Å
   O: 1 to 2 Mo at 1.77–2.22 Å, 0 to 1 Mg at 1.96–1.99 Å, 0 to 1 Na at 2.30–2.93 Å, 3 to 4 Rb at 2.74–3.76 Å

2) P1, 250.6 Å³ per formula unit, relative energy 17 meV/atom; a = 5.756 Å, b = 6.049 Å, c = 7.723 Å, α = 109.4 °, β = 96.0 °, γ = 94.0 °
   Rb: 8 to 9 O at 2.81–3.60 Å
   Na: 5 O at 2.38–2.95 Å
   Mg: 6 O at 2.07–2.17 Å
   Mo: 4 O at 1.79–1.89 Å
   O: 1 Mo at 1.79–1.89 Å, 0 to 1 Mg at 2.07–2.17 Å, 0 to 1 Na at 2.38–2.95 Å, 1 to 5 Rb at 2.81–3.60 Å